## Crystal structures (calculated, ±1.2 kcal/mol per atom)

Sm4Co10Si
Space group P1 (No. 1), 30 atoms in the conventional cell
Cell: a = 5.204 Å, b = 10.045 Å, c = 10.142 Å, α = 70.26 °, β = 79.77 °, γ = 75.91 °
Sm ×1 at 0.3552 0.1520 0.0961; neighbours 10 Co at 2.64–3.87 Å, 1 Si at 3.02 Å, 6 Sm at 3.34–4.43 Å
Sm ×1 at 0.7942 0.9184 0.9043; neighbours 13 Co at 2.71–4.14 Å, 6 Sm at 3.19–4.68 Å
Sm ×1 at 0.6905 0.7077 0.3498; neighbours 10 Co at 2.66–4.16 Å, 2 Si at 3.02–3.18 Å, 8 Sm at 3.30–4.84 Å
Sm ×1 at 0.6451 0.5959 0.6976; neighbours 11 Co at 2.71–3.87 Å, 3 Si at 3.06–3.15 Å, 5 Sm at 3.30–4.77 Å
Sm ×1 at 0.7532 0.2538 0.3265; neighbours 15 Co at 2.80–3.70 Å, 6 Sm at 3.70–4.57 Å
Sm ×1 at 0.1211 0.3571 0.5452; neighbours 8 Co at 2.60–4.06 Å, 8 Sm at 3.15–4.84 Å, 2 Si at 3.16–3.19 Å
Sm ×1 at 0.2505 0.8259 0.1088; neighbours 12 Co at 2.79–4.11 Å, 5 Sm at 3.19–3.62 Å
Sm ×1 at 0.5658 0.2503 0.7527; neighbours 8 Co at 2.74–4.18 Å, 2 Si at 2.86–3.09 Å, 6 Sm at 3.15–4.25 Å
Co ×1 at 0.0568 0.7573 0.7274; neighbours 8 Co at 2.31–3.38 Å, 1 Si at 2.39 Å, 3 Sm at 2.78–3.11 Å
Co ×1 at 0.8782 0.1134 0.0795; neighbours 1 Si at 2.37 Å, 5 Co at 2.50–3.16 Å, 6 Sm at 2.64–3.64 Å
Co ×1 at 0.1816 0.0862 0.8267; neighbours 1 Si at 2.33 Å, 4 Co at 2.48–2.82 Å, 7 Sm at 2.74–3.33 Å
Co ×1 at 0.2399 0.5782 0.3399; neighbours 1 Si at 2.33 Å, 3 Co at 2.33–2.56 Å, 5 Sm at 2.60–3.70 Å
Co ×1 at 0.8162 0.8886 0.5374; neighbours 9 Co at 2.31–3.43 Å, 1 Si at 2.47 Å, 4 Sm at 3.10–3.81 Å
Co ×1 at 0.2736 0.1369 0.3989; neighbours 7 Co at 2.39–3.43 Å, 4 Sm at 2.80–2.98 Å
Co ×1 at 0.0069 0.0454 0.6213; neighbours 9 Co at 2.43–3.29 Å, 4 Sm at 2.86–3.30 Å
Co ×1 at 0.1175 0.9556 0.3302; neighbours 7 Co at 2.36–3.29 Å, 1 Si at 2.83 Å, 5 Sm at 2.84–3.66 Å
Co ×1 at 0.2534 0.6275 0.9451; neighbours 10 Co at 2.31–3.14 Å, 3 Sm at 2.99–3.25 Å
Co ×1 at 0.6548 0.9892 0.3129; neighbours 7 Co at 2.37–3.26 Å, 5 Sm at 2.69–4.11 Å
Co ×1 at 0.3877 0.8522 0.7843; neighbours 9 Co at 2.37–3.38 Å, 4 Sm at 2.92–3.18 Å
Co ×1 at 0.0053 0.4181 0.0357; neighbours 1 Si at 2.37 Å, 9 Co at 2.40–3.16 Å, 4 Sm at 2.78–4.18 Å
Co ×1 at 0.4913 0.0629 0.6094; neighbours 8 Co at 2.33–3.26 Å, 4 Sm at 2.86–3.34 Å
Co ×1 at 0.1703 0.5016 0.7900; neighbours 2 Si at 2.31–2.66 Å, 5 Co at 2.37–2.92 Å, 5 Sm at 2.76–3.87 Å
Co ×1 at 0.3515 0.8782 0.5303; neighbours 9 Co at 2.36–2.75 Å, 1 Si at 2.49 Å, 2 Sm at 2.97 Å
Co ×1 at 0.5421 0.5412 0.1501; neighbours 8 Co at 2.33–2.95 Å, 4 Sm at 2.82–4.14 Å
Co ×1 at 0.2426 0.3792 0.2342; neighbours 7 Co at 2.33–3.14 Å, 5 Sm at 2.82–4.16 Å
Co ×1 at 0.7430 0.6494 0.9262; neighbours 9 Co at 2.34–2.78 Å, 3 Sm at 2.71–3.39 Å
Co ×1 at 0.9589 0.5999 0.1477; neighbours 7 Co at 2.31–2.95 Å, 6 Sm at 2.66–4.06 Å
Co ×1 at 0.5631 0.4024 0.9925; neighbours 8 Co at 2.39–2.92 Å, 1 Si at 2.44 Å, 4 Sm at 2.78–3.43 Å
Si ×1 at 0.9755 0.3013 0.8733; neighbours 5 Co at 2.31–2.44 Å, 5 Sm at 2.86–3.16 Å
Si ×1 at 0.1640 0.6745 0.5258; neighbours 6 Co at 2.33–2.83 Å, 5 Sm at 3.02–3.19 Å
Volume 240.7 Å³ per formula unit, formation energy -16 kcal/mol

---

SmAuAs2
Space group Pbcm (No. 57), 32 atoms in the conventional cell
Cell: a = 5.716 Å, b = 20.125 Å, c = 5.689 Å
Sm ×4 at 0.4856 0.1195 0.2500; neighbours 8 As at 2.94–3.13 Å, 4 Au at 3.31 Å, 4 Sm at 4.03 Å
Sm ×4 at 0.9865 0.1157 0.7500; neighbours 8 As at 2.96–3.16 Å, 4 Au at 3.36–3.38 Å, 4 Sm at 4.03 Å
As ×4 at 0.4871 0.1573 0.7500; neighbours 4 Au at 2.74–2.76 Å, 4 Sm at 2.94–2.98 Å
As ×4 at 0.9865 0.1562 0.2500; neighbours 4 Au at 2.75–2.77 Å, 4 Sm at 2.95 Å
As ×8 at 0.7275 0.0009 0.0251; neighbours 2 As at 2.56–2.62 Å, 4 Sm at 3.04–3.16 Å
Au ×4 at 0.2324 0.2500 0.5000; neighbours 4 As at 2.75 Å, 4 Au at 2.84–2.87 Å, 4 Sm at 3.32–3.36 Å
Au ×4 at 0.7343 0.2500 0.5000; neighbours 4 As at 2.74–2.77 Å, 4 Au at 2.84–2.87 Å, 4 Sm at 3.31–3.38 Å
Volume 81.8 Å³ per formula unit, formation energy -80 kcal/mol